Relaxed crystal structure (calculated, from a machine-learned potential, ±0.7 kcal/mol per atom)

Sr2HfWO6
Space group Fm-3m (No. 225), 40 atoms in the conventional cell
Cell: a = 8.080 Å
Sr ×8 at 0.7500 0.7500 0.7500
Hf ×4 at 0.0000 0.5000 0.0000
W ×4 at 0.0000 0.0000 0.0000
O ×24 at 0.2539 0.5000 0.0000
Volume 131.9 Å³ per formula unit, formation energy -713 kcal/mol
Same arrangement of atoms: Rb2KErCl6, GaSn2NbO6, Ba2TbNbO6, Cs2TlCuBr6

---

Relaxed crystal structures (±3 kJ/mol per atom)

### TbHfO14
Space group P1 (No. 1), 32 atoms in the conventional cell
Cell: a = 6.414 Å, b = 9.159 Å, c = 9.245 Å, α = 104.63 °, β = 105.94 °, γ = 101.39 °
Tb ×1 at 0.9155 0.9972 0.2184
Tb ×1 at 0.7275 0.2304 0.9748
Hf ×1 at 0.5753 0.2052 0.5515
Hf ×1 at 0.0819 0.1385 0.6539
O ×1 at 0.1605 0.9579 0.7193
O ×1 at 0.8578 0.4961 0.0700
O ×1 at 0.3409 0.2494 0.9967
O ×1 at 0.6687 0.0676 0.0834
O ×1 at 0.8558 0.6245 0.1760
O ×1 at 0.1228 0.4800 0.5291
O ×1 at 0.9627 0.8033 0.6603
O ×1 at 0.4046 0.5762 0.2310
O ×1 at 0.1771 0.8620 0.0198
O ×1 at 0.3023 0.2171 0.1172
O ×1 at 0.3353 0.3476 0.7476
O ×1 at 0.6361 0.3737 0.4380
O ×1 at 0.7870 0.7249 0.1054
O ×1 at 0.5500 0.7504 0.7749
O ×1 at 0.4973 0.7825 0.6535
O ×1 at 0.8128 0.1360 0.4445
O ×1 at 0.7704 0.1045 0.7176
O ×1 at 0.8885 0.2788 0.7596
O ×1 at 0.4472 0.2188 0.7441
O ×1 at 0.3056 0.0168 0.3953
O ×1 at 0.0711 0.1690 0.0926
O ×1 at 0.2213 0.1569 0.4524
O ×1 at 0.1933 0.7336 0.9603
O ×1 at 0.8315 0.9738 0.4411
O ×1 at 0.6103 0.4453 0.5747
O ×1 at 0.3829 0.7031 0.2902
O ×1 at 0.9175 0.7289 0.5183
O ×1 at 0.0887 0.4503 0.3885
Volume 242.0 Å³ per formula unit, formation energy -1539 kJ/mol

---

### HfTe3O8
Space group R-3 (No. 148), 144 atoms in the conventional cell
Cell: a = 15.944 Å, c = 9.788 Å
Hf ×9 at 0.8333 0.1667 0.6667
Hf ×3 at 0.3333 0.6667 0.6667
Te ×18 at 0.0542 0.9042 0.6962
Te ×18 at 0.3042 0.3771 0.6583
O ×18 at 0.7238 0.9382 0.7798
O ×6 at 0.0000 0.0000 0.6633
O ×18 at 0.7902 0.3847 0.4514
O ×18 at 0.7764 0.2579 0.6765
O ×18 at 0.3086 0.0317 0.7310
O ×18 at 0.0001 0.4651 0.7982
Volume 179.6 Å³ per formula unit, formation energy -2129 kJ/mol